Polymorphs of HfGeO2 (calculated, machine-learned potential, ±0.6 kcal/mol)

1) P1, 56.1 Å³ per formula unit, energy above the lowest 0.8 kcal/mol; a = 6.343 Å, b = 6.599 Å, c = 6.606 Å, α = 63.3 °, β = 65.3 °, γ = 77.2 °
   Hf: 5 to 6 O at 2.02–2.30 Å, 0 to 1 Ge at 2.78 Å
   Ge: 1 to 2 O at 1.98–2.06 Å, 1 to 2 Ge at 2.52–2.81 Å, 0 to 1 Hf at 2.78 Å
   O: 0 to 2 Ge at 1.98–2.06 Å, 2 to 3 Hf at 2.02–2.30 Å
2) P1, 60.1 Å³ per formula unit, energy above the lowest 0.0 kcal/mol; a = 6.506 Å, b = 6.675 Å, c = 6.725 Å, α = 100.3 °, β = 103.1 °, γ = 116.8 °
   Hf: 4 to 6 O at 1.97–2.94 Å, 0 to 1 Ge at 2.71–2.76 Å
   Ge: 1 O at 1.88–2.11 Å, 2 Ge at 2.40–2.60 Å, 0 to 1 Hf at 2.71–2.76 Å
   O: 2 to 3 Hf at 1.97–2.94 Å, 0 to 1 Ge at 1.88–2.11 Å